## Mixtures of solids and their lowest-energy products at 0 K (calculated)

Nd2O3 + 3 Al = NdAl2 + NdAlO3
Formation energies (kJ/mol): Nd2O3 -1806.6; Al 0.0; NdAl2 -167.5; NdAlO3 -1795.7.
ΔE = 1×(-167.5) + 1×(-1795.7) − 1×(-1806.6) − 3×(0.0) ≈ -157 ± 15 kJ/mol

3 WBr4 + 4 Sm = 3 W + 4 SmBr3
Formation energies (kJ/mol): WBr4 -249.8; Sm 0.0; W 0.0; SmBr3 -828.6.
ΔE = 3×(0.0) + 4×(-828.6) − 3×(-249.8) − 4×(0.0) ≈ -2565 ± 40 kJ/mol

As2Se3 + PuSe2: no products of lower energy found

---

3 CuO + 2 Ga = 3 Cu + Ga2O3
Formation energies (kcal/mol): CuO -37.1; Ga 0.0; Cu 0.0; Ga2O3 -262.6.
ΔE = 3×(0.0) + 1×(-262.6) − 3×(-37.1) − 2×(0.0) ≈ -151 ± 4 kcal/mol

CeBr3 + BBr3: no products of lower energy found

Sb2S3 + OsS2: no products of lower energy found

HgCl2 + Au: no products of lower energy found

---

SrO + Tm2O3 = SrTm2O4   -0.22 ± 0.12 eV
Tm2S3 + 2 Tb = Tm + 2 TbS + TmS   -1.88 ± 0.2 eV
AsF3 + 3 Cs = As + 3 CsF   -8.26 ± 0.14 eV
RuS2 + Gd2S3: no products of lower energy found
PtS2 + SnS2: no products of lower energy found
EuF2 + Xe: no products of lower energy found

---

LuN + Ge3N4: no products of lower energy found
MoS2 + Pr2S3: no products of lower energy found
TbBr3 + RbBr: no products of lower energy found
3 EuBr3 + 2 Y -> 3 EuBr2 + Y2Br3   -7.77 ± 0.3 eV
GeBr4 + TaBr5: no products of lower energy found
2 MnO2 + Pd -> Mn2O3 + PdO   -0.40 ± 0.14 eV
PrF3 + Ga: no products of lower energy found
2 H2S + Ru -> 2 H2 + RuS2   -0.95 ± 0.4 eV
TlCl3 + PmCl3: no products of lower energy found
CsCl + HCl: no products of lower energy found

---

ScCl3 + W: no products of lower energy found
3 EuO + 2 OsO2 = Os + Eu3OsO7   -5.79 ± 0.2 eV
SnSe + Bi2Se3: no products of lower energy found
3 PdF4 + 4 Cr = 3 Pd + 4 CrF3   -30.58 ± 0.4 eV
In2Se3 + ZrSe2: no products of lower energy found
Lu2Te3 + BaTe = BaLu2Te4   -0.33 ± 0.2 eV

---

3 Hg2I2 + 2 Tb → 6 Hg + 2 TbI3
Formation energies (kcal/mol): Hg2I2 −27.47; Tb 0.00; Hg 0.00; TbI3 −138.54.
ΔE = 6×(0.00) + 2×(−138.54) − 3×(−27.47) − 2×(0.00) ≈ −195 ± 6 kcal/mol

BN + Ac: no products of lower energy found

TbBr3 + 3 Na → Tb + 3 NaBr
Formation energies (kcal/mol): TbBr3 −187; Na 0; Tb 0; NaBr −85.
ΔE = 1×(0) + 3×(−85) − 1×(−187) − 3×(0) = −68 ± 3 kcal/mol

LaCl3 + Zn: no products of lower energy found

GdCl3 + Hg: no products of lower energy found

BN + GaN: no products of lower energy found

CdCl2 + 6 NaCl → Na6CdCl8
Formation energies (kcal/mol): CdCl2 −94.2; NaCl −98.7; Na6CdCl8 −687.0.
ΔE = 1×(−687.0) − 1×(−94.2) − 6×(−98.7) ≈ −1 ± 3 kcal/mol

Nd2S3 + Dy → DyS + 2 NdS
Formation energies (kcal/mol): Nd2S3 −279; Dy 0; DyS −106; NdS −109.
ΔE = 1×(−106) + 2×(−109) − 1×(−279) − 1×(0) = −45 ± 5 kcal/mol